# Crystal structures (computed, machine-learned potential, ±5 kJ/mol per atom)

Mg13Y5Cu5
Space group Cmcm (No. 63), 92 atoms in the conventional cell
Cell: a = 4.059 Å, b = 19.204 Å, c = 25.588 Å
Y ×8; neighbours 3 Cu at 2.96–3.07 Å, 11 Mg at 3.30–3.86 Å, 3 Y at 3.81–4.06 Å
Y ×4; neighbours 5 Cu at 2.97–2.99 Å, 8 Mg at 3.31–3.43 Å, 4 Y at 3.77–4.06 Å
Y ×8; neighbours 4 Cu at 3.01 Å, 9 Mg at 3.23–3.70 Å, 4 Y at 3.77–4.06 Å
Mg ×8; neighbours 2 Cu at 2.70 Å, 7 Mg at 3.06–3.31 Å, 3 Y at 3.41–3.70 Å
Mg ×8; neighbours 2 Cu at 2.70 Å, 6 Mg at 3.08–3.33 Å, 4 Y at 3.38–3.51 Å
Mg ×8; neighbours 4 Cu at 2.72–2.86 Å, 2 Mg at 3.10–3.13 Å, 6 Y at 3.23–3.31 Å
Mg ×8; neighbours 1 Cu at 2.76 Å, 8 Mg at 3.08–3.41 Å, 3 Y at 3.38–3.86 Å
Mg ×8; neighbours 1 Cu at 2.80 Å, 9 Mg at 3.10–3.41 Å, 2 Y at 3.41 Å
Mg ×4; neighbours 2 Cu at 2.70 Å, 6 Mg at 2.98–3.33 Å, 4 Y at 3.40 Å
Mg ×4; neighbours 2 Cu at 2.80 Å, 6 Mg at 2.98–3.12 Å, 4 Y at 3.34–3.70 Å
Mg ×4; neighbours 2 Cu at 2.85 Å, 6 Mg at 3.06–3.39 Å, 4 Y at 3.39 Å
Cu ×8; neighbours 5 Mg at 2.70–2.86 Å, 4 Y at 2.97–3.02 Å
Cu ×8; neighbours 5 Mg at 2.70–2.85 Å, 4 Y at 2.96–3.01 Å
Cu ×4; neighbours 6 Mg at 2.70–2.72 Å, 3 Y at 2.99–3.07 Å
Volume 498.6 Å³ per formula unit, formation energy -341 kJ/mol

MgYCu
Space group P-62m (No. 189), 9 atoms in the conventional cell
Cell: a = 7.422 Å, c = 3.995 Å
Y ×3; neighbours 5 Cu at 3.00–3.07 Å, 6 Mg at 3.24–3.33 Å, 6 Y at 3.88–3.99 Å
Mg ×3; neighbours 4 Cu at 2.69–2.87 Å, 2 Mg at 3.12 Å, 6 Y at 3.24–3.33 Å
Cu ×2; neighbours 3 Mg at 2.87 Å, 6 Y at 3.00 Å
Cu ×1; neighbours 6 Mg at 2.69 Å, 3 Y at 3.07 Å
Volume 63.5 Å³ per formula unit, formation energy -59 kJ/mol
Same arrangement of atoms: GdPdIn, TbPtSn, NdIrSn, DyNiZn